Relaxed crystal structures (computed, from a machine-learned potential, ±1.2 kcal/mol per atom)

### Fe3Ni3Pt2
Space group Pmmm (No. 47), 8 atoms in the conventional cell
Cell: a = 3.656 Å, b = 3.682 Å, c = 7.326 Å
Fe ×2 at 0.0000 0.0000 0.7478; neighbours 6 Ni at 2.58–2.61 Å, 4 Pt at 2.59 Å, 2 Fe at 2.60 Å
Fe ×1 at 0.5000 0.0000 0.0000; neighbours 4 Ni at 2.59 Å, 4 Fe at 2.60 Å, 4 Pt at 2.61 Å
Ni ×1 at 0.5000 0.0000 0.5000; neighbours 4 Fe at 2.58 Å, 4 Pt at 2.59 Å, 4 Ni at 2.59 Å
Ni ×1 at 0.0000 0.5000 0.0000; neighbours 8 Fe at 2.59 Å, 4 Pt at 2.60 Å
Ni ×1 at 0.0000 0.5000 0.5000; neighbours 4 Pt at 2.58 Å, 4 Fe at 2.59 Å, 4 Ni at 2.59 Å
Pt ×2 at 0.5000 0.5000 0.7482; neighbours 6 Ni at 2.58–2.60 Å, 6 Fe at 2.59 Å
Volume 98.6 Å³ per formula unit, formation energy -39 kcal/mol

### Rh2O3
Space group R-3c (No. 167), 30 atoms in the conventional cell
Cell: a = 5.111 Å, c = 13.764 Å
Rh ×12 at 0.3333 0.6667 0.0154; neighbours 6 O at 2.03–2.05 Å
O ×18 at 0.2996 0.0000 0.2500; neighbours 4 Rh at 2.03–2.05 Å
Volume 51.9 Å³ per formula unit, formation energy -98 kcal/mol

### Mg6Si5
Space group P1 (No. 1), 22 atoms in the conventional cell
Cell: a = 5.338 Å, b = 6.318 Å, c = 12.566 Å, α = 85.56 °, β = 82.65 °, γ = 89.42 °
Mg ×1 at 0.9855 0.6257 0.8748; neighbours 3 Si at 2.77–2.92 Å, 9 Mg at 3.03–3.46 Å
Mg ×1 at 0.7596 0.1634 0.5365; neighbours 5 Si at 2.72–2.93 Å, 6 Mg at 3.13–3.46 Å
Mg ×1 at 0.9370 0.6678 0.6123; neighbours 6 Si at 2.69–3.02 Å, 6 Mg at 3.04–3.44 Å
Mg ×1 at 0.2903 0.9766 0.4111; neighbours 6 Si at 2.83–2.93 Å, 7 Mg at 3.21–3.44 Å
Mg ×1 at 0.0881 0.7908 0.1929; neighbours 5 Si at 2.64–3.12 Å, 5 Mg at 3.02–3.37 Å
Mg ×1 at 0.4981 0.4170 0.7588; neighbours 5 Si at 2.68–3.06 Å, 6 Mg at 3.15–3.46 Å
Mg ×1 at 0.3224 0.9297 0.7030; neighbours 5 Si at 2.69–2.92 Å, 6 Mg at 3.04–3.41 Å
Mg ×1 at 0.1231 0.4647 0.3795; neighbours 6 Si at 2.68–3.06 Å, 5 Mg at 3.02–3.43 Å
Mg ×1 at 0.6945 0.5286 0.0961; neighbours 6 Si at 2.63–3.14 Å, 6 Mg at 3.03–3.49 Å
Mg ×1 at 0.4648 0.8407 0.9341; neighbours 3 Si at 2.76–3.06 Å, 7 Mg at 3.04–3.45 Å
Mg ×1 at 0.0019 0.1271 0.9542; neighbours 5 Si at 2.81–3.11 Å, 6 Mg at 3.04–3.49 Å
Mg ×1 at 0.5768 0.0511 0.1576; neighbours 5 Si at 2.74–3.03 Å, 7 Mg at 3.06–3.48 Å
Si ×1 at 0.7846 0.7986 0.4218; neighbours 2 Si at 2.39–2.47 Å, 6 Mg at 2.69–3.12 Å
Si ×1 at 0.4545 0.6361 0.5581; neighbours 2 Si at 2.42–2.47 Å, 5 Mg at 2.72–2.93 Å
Si ×1 at 0.5004 0.2693 0.9643; neighbours 1 Si at 2.38 Å, 6 Mg at 2.68–2.84 Å
Si ×1 at 0.0388 0.2024 0.2108; neighbours 2 Si at 2.41 Å, 5 Mg at 2.64–3.14 Å
Si ×1 at 0.6609 0.3008 0.3242; neighbours 2 Si at 2.42–2.46 Å, 6 Mg at 2.80–3.09 Å
Si ×1 at 0.2670 0.2873 0.5632; neighbours 2 Si at 2.42 Å, 7 Mg at 2.68–3.06 Å
Si ×1 at 0.0049 0.3044 0.7354; neighbours 2 Si at 2.39–2.43 Å, 6 Mg at 2.72–2.92 Å
Si ×1 at 0.5623 0.6774 0.2846; neighbours 2 Si at 2.39–2.46 Å, 6 Mg at 2.63–2.97 Å
Si ×1 at 0.1937 0.4676 0.0698; neighbours 2 Si at 2.38–2.41 Å, 6 Mg at 2.67–3.06 Å
Si ×1 at 0.7943 0.9695 0.7536; neighbours 1 Si at 2.39 Å, 7 Mg at 2.69–3.11 Å
Volume 209.5 Å³ per formula unit, formation energy 12 kcal/mol

### LiVF6
Space group P2_1/c (No. 14), 16 atoms in the conventional cell
Cell: a = 5.026 Å, b = 5.222 Å, c = 8.840 Å, β = 124.61 °
Li ×2 at 0.5000 0.0000 0.0000; neighbours 6 F at 1.99 Å
V ×2 at 0.0000 0.0000 0.5000; neighbours 6 F at 1.77 Å
F ×4 at 0.1369 0.0184 0.7337; neighbours 1 V at 1.77 Å, 1 Li at 2.00 Å
F ×4 at 0.7694 0.2818 0.4525; neighbours 1 V at 1.77 Å, 1 Li at 1.99 Å
F ×4 at 0.3334 0.3124 0.0485; neighbours 1 V at 1.77 Å, 1 Li at 1.99 Å
Volume 95.5 Å³ per formula unit, formation energy -515 kcal/mol